Relaxed crystal structures (computed, ±0.05 eV/atom)

### Ba9Y2Si6O24
Space group R-3 (No. 148), 123 atoms in the conventional cell
Cell: a = 9.979 Å, c = 22.062 Å
Ba ×3 at 0.3333 0.6667 0.6667; neighbours 12 O at 2.84–3.30 Å
Ba ×6 at 0.6667 0.3333 0.6708; neighbours 9 O at 2.74–3.10 Å
Ba ×18 at 0.9730 0.6366 0.7769; neighbours 10 O at 2.51–3.21 Å
Y ×6 at 0.6667 0.3333 0.4976; neighbours 6 O at 2.20–2.24 Å
Si ×18 at 0.0146 0.3287 0.7395; neighbours 4 O at 1.60–1.66 Å
O ×18 at 0.7050 0.6418 0.0025; neighbours 1 Si at 1.60 Å, 3 Ba at 2.51–3.30 Å
O ×18 at 0.6746 0.5156 0.1108; neighbours 1 Si at 1.66 Å, 1 Y at 2.20 Å, 4 Ba at 2.98–3.10 Å
O ×18 at 0.5123 0.6734 0.7680; neighbours 1 Si at 1.65 Å, 1 Y at 2.24 Å, 4 Ba at 2.84–3.21 Å
O ×18 at 0.6700 0.5282 0.7592; neighbours 1 Si at 1.63 Å, 4 Ba at 2.68–3.09 Å
Volume 634.2 Å³ per formula unit, formation energy -3.464 eV/atom
Same arrangement of atoms: Ba9Sc2Si6O24

### Ca4Mg3H14
Space group P-62m (No. 189), 21 atoms in the conventional cell
Cell: a = 6.193 Å, c = 6.818 Å
Ca ×2 at 0.0000 0.0000 0.7339; neighbours 9 H at 2.28–2.41 Å
Ca ×2 at 0.6667 0.3333 0.5000; neighbours 9 H at 2.32–2.45 Å
Mg ×3 at 0.4456 0.4456 0.0000; neighbours 7 H at 1.82–2.39 Å
H ×6 at 0.3887 0.3887 0.7251; neighbours 1 Mg at 1.91 Å, 3 Ca at 2.41–2.45 Å
H ×3 at 0.7377 0.7377 0.5000; neighbours 4 Ca at 2.28–2.32 Å
H ×3 at 0.7689 0.7689 0.0000; neighbours 3 Mg at 2.00–2.39 Å, 2 Ca at 2.31 Å
H ×2 at 0.6667 0.3333 0.0000; neighbours 3 Mg at 1.82 Å
Volume 226.4 Å³ per formula unit, formation energy -0.475 eV/atom

### Na2LiAlP2
Space group Cmce (No. 64), 48 atoms in the conventional cell
Cell: a = 11.493 Å, b = 13.504 Å, c = 5.748 Å
Na ×8 at 0.7500 0.1817 0.2500; neighbours 5 P at 2.92–3.07 Å, 2 Al at 3.16 Å, 2 Li at 3.22 Å, 6 Na at 3.41–3.91 Å
Na ×8 at 0.5000 0.8215 0.2123; neighbours 5 P at 2.93–3.06 Å, 2 Li at 3.03 Å, 2 Al at 3.28 Å, 6 Na at 3.44–3.91 Å
Li ×8 at 0.8816 0.0000 0.5000; neighbours 4 P at 2.50–2.56 Å, 1 Li at 2.72 Å, 3 Al at 2.88–2.89 Å, 4 Na at 3.03–3.22 Å
Al ×8 at 0.8701 0.0000 0.0000; neighbours 4 P at 2.39–2.42 Å, 3 Li at 2.88–2.89 Å, 1 Al at 2.99 Å, 4 Na at 3.16–3.28 Å
P ×8 at 0.5000 0.3955 0.7864; neighbours 2 Al at 2.39 Å, 2 Li at 2.56 Å, 5 Na at 2.93–3.06 Å
P ×8 at 0.2500 0.8982 0.2500; neighbours 2 Al at 2.42 Å, 2 Li at 2.50 Å, 5 Na at 2.92–3.07 Å
Volume 111.5 Å³ per formula unit, formation energy -0.761 eV/atom